J3PtH5 (P4/mbm), J = K, Rb and Cs (calculated, ±1.2 kcal/mol per atom)

compound: K3PtH5, Rb3PtH5, Cs3PtH5
a (Å): 7.290, 7.638, 8.006
c (Å): 5.678, 5.893, 6.152
volume per formula unit (Å³): 150.9, 171.9, 197.2
J–H distance (Å): 2.67, 2.79, 2.92
formation energy (kcal/mol): −76, −73, −77


T3ScF6 (Fm-3m), T = Na, K and Cs (±0.03 eV/atom)

compound  a (Å)  volume per formula unit (Å³)  formation energy (eV/atom)
Na3ScF6   8.275  141.6                         -3.426
K3ScF6    8.908  176.7                         -3.529
Cs3ScF6   9.561  218.5                         -3.551